Relaxed crystal structures (calculated, ±0.03 eV per atom)

Y4Ti3SnO14
Space group R-3m (No. 166), 66 atoms in the conventional cell
Cell: a = 7.167 Å, c = 17.509 Å
Y ×3 at 0.0000 0.0000 0.5000; neighbours 8 O at 2.17–2.49 Å
Y ×9 at 0.3333 0.1667 0.6667; neighbours 8 O at 2.20–2.54 Å
Ti ×9 at 0.6667 0.8333 0.8333; neighbours 6 O at 1.95 Å
Sn ×3 at 0.3333 0.6667 0.6667; neighbours 6 O at 2.03 Å
O ×6 at 0.0000 0.0000 0.3758; neighbours 4 Y at 2.17–2.20 Å
O ×18 at 0.8101 0.6203 0.2772; neighbours 1 Ti at 1.96 Å, 1 Sn at 2.03 Å, 2 Y at 2.43 Å
O ×18 at 0.1978 0.3957 0.4764; neighbours 2 Ti at 1.95 Å, 2 Y at 2.49–2.54 Å
Volume 259.6 Å³ per formula unit, formation energy -77.13 eV per formula unit
Same arrangement of atoms: CeNd4Zr3O14

---

ZnTiSnO4
Space group P6_3 (No. 173), 42 atoms in the conventional cell
Cell: a = 9.181 Å, c = 9.278 Å
Ti ×6 at 0.6754 0.9872 0.4259; neighbours 4 O at 1.76–1.85 Å
Zn ×6 at 0.6638 0.6494 0.5492; neighbours 4 O at 1.94–1.99 Å
Sn ×2 at 0.0000 0.0000 0.1676; neighbours 3 O at 2.15 Å
Sn ×2 at 0.3333 0.6667 0.3301; neighbours 6 O at 2.22–2.79 Å
Sn ×2 at 0.6667 0.3333 0.3087; neighbours 3 O at 2.12 Å
O ×6 at 0.7828 0.8988 0.5296; neighbours 1 Ti at 1.83 Å, 1 Zn at 1.99 Å, 1 Sn at 2.15 Å
O ×6 at 0.4517 0.8871 0.4769; neighbours 1 Ti at 1.84 Å, 1 Zn at 1.94 Å, 1 Sn at 2.22 Å
O ×6 at 0.7721 0.2179 0.4374; neighbours 1 Ti at 1.85 Å, 1 Zn at 1.99 Å, 1 Sn at 2.12 Å
O ×6 at 0.7338 0.6524 0.7465; neighbours 1 Ti at 1.76 Å, 1 Zn at 1.94 Å, 1 Sn at 2.79 Å
Volume 112.9 Å³ per formula unit, formation energy -15.58 eV per formula unit

---

Zn3Ti4SnO12
Space group P1 (No. 1), 20 atoms in the conventional cell
Cell: a = 6.471 Å, b = 6.475 Å, c = 6.476 Å, α = 108.90 °, β = 109.59 °, γ = 109.89 °
Ti ×1 at 0.4788 0.0046 0.9921; neighbours 6 O at 1.83–2.12 Å
Ti ×1 at 0.9855 0.5111 0.9900; neighbours 6 O at 1.83–2.12 Å
Ti ×1 at 0.0133 0.0232 0.5237; neighbours 6 O at 1.81–2.19 Å
Ti ×1 at 0.5000 0.5079 0.5236; neighbours 6 O at 1.81–2.18 Å
Zn ×1 at 0.9561 0.4947 0.4499; neighbours 4 O at 2.04–2.10 Å
Zn ×1 at 0.4965 0.9933 0.5005; neighbours 4 O at 2.01–2.06 Å
Zn ×1 at 0.5045 0.5594 0.0637; neighbours 6 O at 2.08–2.27 Å
Sn ×1 at 0.9900 0.0443 0.0353; neighbours 9 O at 2.27–2.91 Å
O ×1 at 0.5172 0.6931 0.8127; neighbours 2 Ti at 1.81–2.12 Å, 1 Zn at 2.09 Å, 1 Sn at 2.61 Å
O ×1 at 0.8221 0.1050 0.2908; neighbours 2 Ti at 1.95–2.10 Å, 1 Zn at 2.10 Å, 1 Sn at 2.27 Å
O ×1 at 0.7104 0.1744 0.8841; neighbours 2 Ti at 1.99 Å, 1 Zn at 2.04 Å, 1 Sn at 2.31 Å
O ×1 at 0.8881 0.6794 0.1891; neighbours 2 Ti at 1.83–2.19 Å, 1 Zn at 2.09 Å, 1 Sn at 2.81 Å
O ×1 at 0.8099 0.4919 0.6847; neighbours 2 Ti at 1.86–1.98 Å, 1 Zn at 2.04 Å
O ×1 at 0.3191 0.7950 0.1137; neighbours 2 Ti at 1.95 Å, 2 Zn at 2.06–2.25 Å
O ×1 at 0.1203 0.2965 0.8123; neighbours 2 Ti at 1.81–2.12 Å, 1 Zn at 2.08 Å, 1 Sn at 2.62 Å
O ×1 at 0.1959 0.8764 0.6833; neighbours 2 Ti at 1.86–1.99 Å, 1 Zn at 2.05 Å
O ×1 at 0.6906 0.7981 0.4880; neighbours 2 Ti at 1.98–2.00 Å, 2 Zn at 2.06–2.27 Å, 1 Sn at 2.91 Å
O ×1 at 0.5113 0.3023 0.1899; neighbours 2 Ti at 1.83–2.18 Å, 1 Zn at 2.09 Å, 1 Sn at 2.83 Å
O ×1 at 0.1875 0.4706 0.2917; neighbours 2 Ti at 1.95–2.11 Å, 1 Zn at 2.10 Å, 1 Sn at 2.28 Å
O ×1 at 0.3028 0.1789 0.4811; neighbours 2 Ti at 1.94–1.96 Å, 1 Zn at 2.01 Å, 1 Sn at 2.54 Å
Volume 208.9 Å³ per formula unit, formation energy -51.88 eV per formula unit

---

Tm2Sn2O7
Space group Fd-3m (No. 227), 88 atoms in the conventional cell, origin choice 2
Cell: a = 10.285 Å
Tm ×16 at 0.0000 0.5000 0.0000; neighbours 8 O at 2.23–2.46 Å
Sn ×16 at 0.5000 0.5000 0.0000; neighbours 6 O at 2.04 Å
O ×8 at 0.8750 0.3750 0.8750; neighbours 4 Tm at 2.23 Å
O ×48 at 0.3750 0.3750 0.6609; neighbours 2 Sn at 2.04 Å, 2 Tm at 2.46 Å
Volume 136.0 Å³ per formula unit, formation energy -32.43 eV per formula unit
Same arrangement of atoms: Sm2Ge2O7, Sm2Zr2O7, Dy2Mn2O7, Sm2Hf2O7

---

SnV4O12
Space group C2 (No. 5), 34 atoms in the conventional cell
Cell: a = 10.082 Å, b = 8.894 Å, c = 5.879 Å, β = 110.51 °
V ×4 at 0.2976 0.0921 0.0075; neighbours 4 O at 1.59–1.82 Å
V ×4 at 0.3062 0.9119 0.5238; neighbours 4 O at 1.68–1.75 Å
Sn ×2 at 0.5000 0.5773 0.5000; neighbours 6 O at 2.01–2.05 Å
O ×4 at 0.1198 0.0860 0.8549; neighbours 1 V at 1.70 Å, 1 Sn at 2.01 Å
O ×4 at 0.3435 0.2640 0.0477; neighbours 1 V at 1.59 Å
O ×4 at 0.1293 0.9134 0.4469; neighbours 1 V at 1.68 Å, 1 Sn at 2.05 Å
O ×4 at 0.3720 0.0127 0.7952; neighbours 2 V at 1.75–1.81 Å
O ×4 at 0.3546 0.9990 0.3020; neighbours 2 V at 1.73–1.82 Å
O ×4 at 0.3670 0.7332 0.5629; neighbours 1 V at 1.69 Å, 1 Sn at 2.05 Å
Volume 246.9 Å³ per formula unit, formation energy -37.30 eV per formula unit

---

SnVO4
Space group Cmmm (No. 65), 12 atoms in the conventional cell
Cell: a = 6.445 Å, b = 6.492 Å, c = 3.089 Å
V ×2 at 0.5000 0.0000 0.0000; neighbours 6 O at 1.89–1.96 Å
Sn ×2 at 0.5000 0.5000 0.5000; neighbours 6 O at 2.04 Å
O ×4 at 0.7926 0.0000 0.0000; neighbours 1 V at 1.89 Å, 2 Sn at 2.04 Å
O ×4 at 0.5000 0.1864 0.5000; neighbours 2 V at 1.96 Å, 1 Sn at 2.04 Å
Volume 64.6 Å³ per formula unit, formation energy -13.24 eV per formula unit